Lowest-energy products of mixtures of solids, 0 K (computed)

MnBr2 + PaBr5: no products of lower energy found
Ca3N2 + 3 NH3 ⟶ 2 CaH4N2 + CaHN   -3.38 ± 0.6 eV
Er2O3 + H2O ⟶ 2 ErHO2   -0.42 ± 0.3 eV
SnBr4 + DyBr3: no products of lower energy found
Ag2O + BaO ⟶ 2 Ag + BaO2   -0.52 ± 0.1 eV
2 FeF2 + PdF2 ⟶ Pd + 2 FeF3   -2.12 ± 0.18 eV
RuO2 + Yb2O3: no products of lower energy found
PrBr3 + PdBr2: no products of lower energy found
PtO2 + Nb2O5: no products of lower energy found
KBr + SiBr4: no products of lower energy found

---

ScN + Tm: no products of lower energy found
GeF4 + Ag: no products of lower energy found
YI3 + Fe: no products of lower energy found
OsSe2 + PbSe: no products of lower energy found

---

La2Se3 + Mg → 2 LaSe + MgSe
Formation energies (kcal/mol): La2Se3 -265.5; Mg 0.0; LaSe -102.0; MgSe -70.2.
ΔE = 2×(-102.0) + 1×(-70.2) − 1×(-265.5) − 1×(0.0) ≈ -9 ± 5 kcal/mol

Sm2O3 + 2 Tb → 2 Sm + Tb2O3
Formation energies (kcal/mol): Sm2O3 -434; Tb 0; Sm 0; Tb2O3 -444.
ΔE = 2×(0) + 1×(-444) − 1×(-434) − 2×(0) = -10 ± 3 kcal/mol

CaF2 + Pd: no products of lower energy found

XeF6 + 3 Fe → Xe + 3 FeF2
Formation energies (kcal/mol): XeF6 -80.1; Fe 0.0; Xe 0.0; FeF2 -170.7.
ΔE = 1×(0.0) + 3×(-170.7) − 1×(-80.1) − 3×(0.0) ≈ -432 ± 5 kcal/mol

3 Al2Te3 + 4 SiTe2 → Al2Te5 + 4 AlSiTe3
Formation energies (kcal/mol): Al2Te3 -65.20; SiTe2 1.77; Al2Te5 -66.17; AlSiTe3 -40.66.
ΔE = 1×(-66.17) + 4×(-40.66) − 3×(-65.20) − 4×(1.77) ≈ -40 ± 19 kcal/mol

SiBr4 + NdBr3: no products of lower energy found

PtO2 + CO2: no products of lower energy found

ReCl4 + 2 Ca → Re + 2 CaCl2
Formation energies (kcal/mol): ReCl4 -81.6; Ca 0.0; Re 0.0; CaCl2 -191.4.
ΔE = 1×(0.0) + 2×(-191.4) − 1×(-81.6) − 2×(0.0) ≈ -301 ± 3 kcal/mol

Pm2S3 + 2 K → K2S + 2 PmS
Formation energies (kcal/mol): Pm2S3 -272.1571; K 0.0000; K2S -86.7310; PmS -110.4665.
ΔE = 1×(-86.7310) + 2×(-110.4665) − 1×(-272.1571) − 2×(0.0000) ≈ -36 ± 6 kcal/mol

SiF4 + Ru: no products of lower energy found